# NaZnZS3O12 (R3c), Z = Al, Ga and In (computed, ±3 kJ/mol per atom)

- NaZnAlS3O12: a 8.373 Å, c 21.442 Å, volume per formula unit 217.0 Å³, Z–O distance 1.90 Å, energy of formation -3437 kJ/mol
- NaZnGaS3O12: a 8.464 Å, c 21.504 Å, volume per formula unit 222.4 Å³, Z–O distance 1.95 Å, energy of formation -3128 kJ/mol
- NaZnInS3O12: a 8.618 Å, c 22.145 Å, volume per formula unit 237.4 Å³, Z–O distance 2.08 Å, energy of formation -3099 kJ/mol